Crystal structures (calculated, machine-learned potential, ±0.05 eV per atom)

K4Hg3Sn20
Space group Pm-3n (No. 223), 54 atoms in the conventional cell
Cell: a = 12.088 Å
K ×2 at 0.0000 0.0000 0.0000
K ×6 at 0.2500 0.0000 0.5000
Sn ×16 at 0.1826 0.1826 0.1826
Sn ×24 at 0.0000 0.1172 0.3139
Hg ×6 at 0.2500 0.5000 0.0000
Volume 883.1 Å³ per formula unit, formation energy -4.01 eV per formula unit

K2HgSnTe4
Space group I-42m (No. 121), 16 atoms in the conventional cell
Cell: a = 8.496 Å, c = 7.302 Å
K ×4 at 0.0000 0.5000 0.5000
Sn ×2 at 0.5000 0.5000 0.5000
Hg ×2 at 0.0000 0.0000 0.5000
Te ×8 at 0.6779 0.3221 0.7392
Volume 263.5 Å³ per formula unit, formation energy -5.51 eV per formula unit

KHg2Tl
Space group Pm (No. 6), 4 atoms in the conventional cell
Cell: a = 3.390 Å, b = 4.860 Å, c = 6.976 Å, β = 104.01 °
K ×1 at 0.8241 0.5000 0.0204
Tl ×1 at 0.1669 0.0000 0.7063
Hg ×1 at 0.4448 0.0000 0.2612
Hg ×1 at 0.5643 0.5000 0.5122
Volume 111.5 Å³ per formula unit, formation energy -0.46 eV per formula unit

LaHg2
Space group P6/mmm (No. 191), 3 atoms in the conventional cell
Cell: a = 4.950 Å, c = 3.585 Å
La ×1 at 0.0000 0.0000 0.0000
Hg ×2 at 0.6667 0.3333 0.5000
Volume 76.1 Å³ per formula unit, formation energy -1.96 eV per formula unit

LaHg
Space group Pm-3m (No. 221), 2 atoms in the conventional cell
Cell: a = 3.855 Å
La ×1 at 0.5000 0.5000 0.5000
Hg ×1 at 0.0000 0.0000 0.0000
Volume 57.3 Å³ per formula unit, formation energy -1.22 eV per formula unit

La3Hg
Space group I4/mmm (No. 139), 8 atoms in the conventional cell
Cell: a = 4.905 Å, c = 10.226 Å
La ×4 at 0.0000 0.5000 0.2500
La ×2 at 0.0000 0.0000 0.5000
Hg ×2 at 0.5000 0.5000 0.5000
Volume 123.0 Å³ per formula unit, formation energy -0.93 eV per formula unit

La3Hg
Space group P6_3/mmc (No. 194), 8 atoms in the conventional cell
Cell: a = 7.156 Å, c = 5.587 Å
La ×6 at 0.3557 0.1779 0.7500
Hg ×2 at 0.6667 0.3333 0.2500
Volume 123.9 Å³ per formula unit, formation energy -0.96 eV per formula unit

LiLa2Hg
Space group Imm2 (No. 44), 8 atoms in the conventional cell
Cell: a = 3.767 Å, b = 5.285 Å, c = 11.000 Å
Li ×2 at 0.0000 0.0000 0.5838
La ×2 at 0.0000 0.5000 0.3619
La ×2 at 0.5000 0.5000 0.6438
Hg ×2 at 0.5000 0.0000 0.4108
Volume 109.5 Å³ per formula unit, formation energy -1.02 eV per formula unit

---

Crystal structures (±5 kJ/mol per atom)

### LaNdHg2
Space group Fm-3m (No. 225), 16 atoms in the conventional cell
Cell: a = 7.620 Å
La ×4 at 0.0000 0.5000 0.5000; neighbours 8 Hg at 3.30 Å, 6 Nd at 3.81 Å
Nd ×4 at 0.5000 0.5000 0.5000; neighbours 8 Hg at 3.30 Å, 6 La at 3.81 Å
Hg ×8 at 0.7500 0.2500 0.2500; neighbours 4 La at 3.30 Å, 4 Nd at 3.30 Å
Volume 110.6 Å³ per formula unit, formation energy -234 kJ/mol

### LaPdHg
Space group P-62m (No. 189), 9 atoms in the conventional cell
Cell: a = 7.746 Å, c = 3.990 Å
La ×3 at 0.4003 0.4003 0.5000; neighbours 5 Pd at 3.09 Å, 6 Hg at 3.31–3.38 Å, 6 La at 3.99–4.10 Å
Hg ×3 at 0.7413 0.7413 0.0000; neighbours 4 Pd at 2.83–2.91 Å, 6 La at 3.31–3.38 Å
Pd ×2 at 0.6667 0.3333 0.0000; neighbours 3 Hg at 2.91 Å, 6 La at 3.09 Å
Pd ×1 at 0.0000 0.0000 0.5000; neighbours 6 Hg at 2.83 Å, 3 La at 3.10 Å
Volume 69.1 Å³ per formula unit, formation energy -234 kJ/mol

### LaPrHg2
Space group Fm-3m (No. 225), 16 atoms in the conventional cell
Cell: a = 7.639 Å
La ×4 at 0.5000 0.0000 0.0000; neighbours 8 Hg at 3.31 Å, 6 Pr at 3.82 Å
Pr ×4 at 0.5000 0.0000 0.5000; neighbours 8 Hg at 3.31 Å, 6 La at 3.82 Å
Hg ×8 at 0.7500 0.2500 0.7500; neighbours 4 La at 3.31 Å, 4 Pr at 3.31 Å
Volume 111.4 Å³ per formula unit, formation energy -232 kJ/mol

### La2HgSn
Space group Fm-3m (No. 225), 16 atoms in the conventional cell
Cell: a = 7.767 Å
La ×8 at 0.2500 0.7500 0.2500; neighbours 4 Sn at 3.36 Å, 4 Hg at 3.36 Å, 6 La at 3.88 Å
Sn ×4 at 0.5000 0.0000 0.5000; neighbours 8 La at 3.36 Å
Hg ×4 at 0.5000 0.5000 0.5000; neighbours 8 La at 3.36 Å
Volume 117.1 Å³ per formula unit, formation energy -287 kJ/mol

### SrLaHg2
Space group Fm-3m (No. 225), 16 atoms in the conventional cell
Cell: a = 7.770 Å
Sr ×4 at 0.5000 0.5000 0.0000; neighbours 8 Hg at 3.36 Å, 6 La at 3.88 Å
La ×4 at 0.0000 0.0000 0.5000; neighbours 8 Hg at 3.36 Å, 6 Sr at 3.88 Å
Hg ×8 at 0.2500 0.2500 0.2500; neighbours 4 La at 3.36 Å, 4 Sr at 3.36 Å
Volume 117.3 Å³ per formula unit, formation energy -232 kJ/mol

### LaHg2Tl
Space group Fm-3m (No. 225), 16 atoms in the conventional cell
Cell: a = 7.401 Å
La ×4 at 0.0000 0.5000 0.0000; neighbours 8 Hg at 3.20 Å, 6 Tl at 3.70 Å
Tl ×4 at 0.0000 0.5000 0.5000; neighbours 8 Hg at 3.20 Å, 6 La at 3.70 Å
Hg ×8 at 0.7500 0.2500 0.7500; neighbours 4 Tl at 3.20 Å, 4 La at 3.20 Å
Volume 101.4 Å³ per formula unit, formation energy -191 kJ/mol

### LaYbHg2
Space group Fm-3m (No. 225), 16 atoms in the conventional cell
Cell: a = 7.591 Å
La ×4 at 0.5000 0.5000 0.5000; neighbours 8 Hg at 3.29 Å, 6 Yb at 3.80 Å
Yb ×4 at 0.0000 0.0000 0.0000; neighbours 8 Hg at 3.29 Å, 6 La at 3.80 Å
Hg ×8 at 0.2500 0.2500 0.2500; neighbours 4 Yb at 3.29 Å, 4 La at 3.29 Å
Volume 109.4 Å³ per formula unit, formation energy -253 kJ/mol

### LiHg3
Space group P6_3/mmc (No. 194), 8 atoms in the conventional cell
Cell: a = 6.180 Å, c = 4.744 Å
Li ×2 at 0.6667 0.3333 0.7500; neighbours 12 Hg at 2.94–3.09 Å
Hg ×6 at 0.1711 0.3421 0.7500; neighbours 4 Li at 2.94–3.09 Å, 8 Hg at 3.00–3.17 Å
Volume 78.5 Å³ per formula unit, formation energy -100 kJ/mol